## Crystal structures (computed, from a machine-learned potential, ±5 kJ/mol per atom)

K8ThMo6O24
Space group P-1 (No. 2), 78 atoms in the conventional cell
Cell: a = 10.166 Å, b = 10.166 Å, c = 14.409 Å, α = 83.15 °, β = 75.77 °, γ = 61.81 °
K ×2 at 0.6439 0.0036 0.5459; neighbours 10 O at 2.60–3.42 Å
K ×2 at 0.4888 0.3355 0.0525; neighbours 10 O at 2.68–3.48 Å
K ×2 at 0.8473 0.0086 0.9580; neighbours 10 O at 2.70–3.36 Å
K ×2 at 0.0127 0.6734 0.4511; neighbours 9 O at 2.66–3.48 Å
K ×2 at 0.7977 0.6869 0.0468; neighbours 10 O at 2.61–3.54 Å
K ×2 at 0.7523 0.9809 0.2529; neighbours 10 O at 2.71–3.53 Å
K ×2 at 0.4240 0.6690 0.2482; neighbours 10 O at 2.76–3.35 Å
K ×2 at 0.6816 0.3260 0.4577; neighbours 10 O at 2.71–3.42 Å
Th ×2 at 0.9322 0.6945 0.7506; neighbours 8 O at 2.32–2.53 Å
Mo ×2 at 0.8870 0.3243 0.8434; neighbours 4 O at 1.75–1.82 Å
Mo ×2 at 0.7284 0.6506 0.3554; neighbours 4 O at 1.74–1.83 Å
Mo ×2 at 0.0517 0.0006 0.3544; neighbours 4 O at 1.74–1.81 Å
Mo ×2 at 0.6038 0.6690 0.6557; neighbours 4 O at 1.75–1.82 Å
Mo ×2 at 0.5515 0.0015 0.8526; neighbours 4 O at 1.74–1.83 Å
Mo ×2 at 0.2040 0.6639 0.8556; neighbours 4 O at 1.74–1.80 Å
O ×2 at 0.5651 0.6252 0.3980; neighbours 1 Mo at 1.75 Å, 4 K at 2.71–3.42 Å
O ×2 at 0.7115 0.8014 0.4139; neighbours 1 Mo at 1.75 Å, 4 K at 2.70–3.13 Å
O ×2 at 0.8962 0.4998 0.8341; neighbours 1 Mo at 1.82 Å, 1 Th at 2.32 Å, 3 K at 3.48–3.54 Å
O ×2 at 0.2966 0.6467 0.0981; neighbours 1 Mo at 1.75 Å, 4 K at 2.73–3.18 Å
O ×2 at 0.3768 0.9977 0.8959; neighbours 1 Mo at 1.75 Å, 4 K at 2.71–3.07 Å
O ×2 at 0.1991 0.8251 0.8899; neighbours 1 Mo at 1.74 Å, 4 K at 2.74–3.10 Å
O ×2 at 0.4963 0.3623 0.2334; neighbours 1 Mo at 1.75 Å, 3 K at 2.68–3.53 Å
O ×2 at 0.8034 0.1546 0.6036; neighbours 1 Mo at 1.74 Å, 4 K at 2.71–3.03 Å
O ×2 at 0.0174 0.1915 0.9079; neighbours 1 Mo at 1.75 Å, 4 K at 2.74–3.01 Å
O ×2 at 0.9056 0.4872 0.3719; neighbours 1 Mo at 1.83 Å, 1 Th at 2.39 Å, 3 K at 2.94–3.32 Å
O ×2 at 0.5738 0.0394 0.7302; neighbours 1 Mo at 1.74 Å, 3 K at 2.60–3.37 Å
O ×2 at 0.7474 0.6904 0.2331; neighbours 1 Mo at 1.74 Å, 3 K at 2.61–3.35 Å
O ×2 at 0.5266 0.1763 0.3977; neighbours 1 Mo at 1.75 Å, 4 K at 2.73–2.99 Å
O ×2 at 0.6792 0.5103 0.5855; neighbours 1 Mo at 1.75 Å, 4 K at 2.73–3.42 Å
O ×2 at 0.2423 0.2958 0.3313; neighbours 1 Mo at 1.82 Å, 1 Th at 2.32 Å, 2 K at 3.18–3.48 Å
O ×2 at 0.9065 0.9503 0.7702; neighbours 1 Mo at 1.81 Å, 1 Th at 2.53 Å, 1 K at 2.70 Å
O ×2 at 0.7995 0.3420 0.2683; neighbours 1 Mo at 1.80 Å, 1 Th at 2.52 Å, 1 K at 2.72 Å
O ×2 at 0.5487 0.1452 0.9107; neighbours 1 Mo at 1.75 Å, 4 K at 2.74–3.03 Å
O ×2 at 0.1256 0.9964 0.6029; neighbours 1 Mo at 1.74 Å, 4 K at 2.75–3.05 Å
O ×2 at 0.9277 0.2474 0.7306; neighbours 1 Mo at 1.76 Å, 3 K at 2.66–3.20 Å
O ×2 at 0.9618 0.8347 0.6013; neighbours 1 Mo at 1.80 Å, 1 Th at 2.47 Å, 3 K at 2.67–3.12 Å
O ×2 at 0.9811 0.3273 0.0997; neighbours 1 Mo at 1.80 Å, 1 Th at 2.47 Å, 3 K at 2.64–3.32 Å
O ×2 at 0.7075 0.8193 0.8717; neighbours 1 Mo at 1.83 Å, 1 Th at 2.39 Å, 3 K at 2.86–3.36 Å
O ×2 at 0.3364 0.5017 0.9018; neighbours 1 Mo at 1.75 Å, 4 K at 2.78–3.15 Å
Volume 636.2 Å³ per formula unit, formation energy -8864 kJ/mol

K2U2MoO10
Space group P2_1/c (No. 14), 60 atoms in the conventional cell
Cell: a = 8.155 Å, b = 15.557 Å, c = 8.299 Å, β = 104.83 °
K ×4 at 0.6781 0.2645 0.9260; neighbours 8 O at 2.72–3.41 Å
K ×4 at 0.0617 0.5464 0.2749; neighbours 8 O at 2.71–3.50 Å
U ×4 at 0.6133 0.9270 0.8939; neighbours 7 O at 1.82–2.71 Å
U ×4 at 0.3672 0.4244 0.0821; neighbours 7 O at 1.82–2.59 Å
Mo ×4 at 0.8741 0.7622 0.2122; neighbours 4 O at 1.74–1.79 Å
O ×4 at 0.5211 0.9549 0.6299; neighbours 3 U at 2.17–2.24 Å, 1 K at 3.35 Å
O ×4 at 0.2646 0.3293 0.8199; neighbours 1 Mo at 1.79 Å, 2 U at 2.59–2.71 Å, 2 K at 3.22–3.41 Å
O ×4 at 0.4005 0.4665 0.3530; neighbours 3 U at 2.22–2.36 Å, 1 K at 2.95 Å
O ×4 at 0.7870 0.4974 0.4059; neighbours 1 U at 1.82 Å, 2 K at 2.71–2.83 Å
O ×4 at 0.8332 0.6675 0.5388; neighbours 1 Mo at 1.77 Å, 1 U at 2.39 Å
O ×4 at 0.1852 0.4944 0.0054; neighbours 1 U at 1.82 Å, 2 K at 2.73–2.80 Å
O ×4 at 0.4503 0.6546 0.3825; neighbours 1 U at 1.82 Å, 3 K at 2.72–3.50 Å
O ×4 at 0.5364 0.3471 0.1575; neighbours 1 U at 1.82 Å, 2 K at 2.80–2.83 Å
O ×4 at 0.8445 0.6745 0.8795; neighbours 1 Mo at 1.77 Å, 1 U at 2.39 Å
O ×4 at 0.0825 0.7258 0.2596; neighbours 1 Mo at 1.74 Å, 3 K at 2.78–2.89 Å
Volume 254.5 Å³ per formula unit, formation energy -4068 kJ/mol

K6U2Mo4O21
Space group P-1 (No. 2), 33 atoms in the conventional cell
Cell: a = 7.792 Å, b = 7.828 Å, c = 10.275 Å, α = 72.72 °, β = 84.25 °, γ = 80.72 °
K ×2 at 0.9324 0.3942 0.2750; neighbours 9 O at 2.68–3.49 Å
K ×2 at 0.7029 0.8353 0.0285; neighbours 8 O at 2.64–3.38 Å
K ×2 at 0.5952 0.2726 0.6630; neighbours 8 O at 2.57–3.53 Å
U ×2 at 0.4833 0.2191 0.3151; neighbours 7 O at 1.82–2.47 Å
Mo ×2 at 0.2551 0.6355 0.0299; neighbours 4 O at 1.74–1.79 Å
Mo ×2 at 0.8495 0.8512 0.3912; neighbours 4 O at 1.73–1.81 Å
O ×2 at 0.2027 0.2289 0.4287; neighbours 1 Mo at 1.80 Å, 1 U at 2.37 Å, 1 K at 2.68 Å
O ×2 at 0.5340 0.3769 0.3997; neighbours 1 U at 1.82 Å, 3 K at 2.65–3.25 Å
O ×2 at 0.0337 0.7006 0.0054; neighbours 1 Mo at 1.74 Å, 3 K at 2.64–3.21 Å
O ×2 at 0.9269 0.1953 0.6277; neighbours 1 Mo at 1.73 Å, 2 K at 2.57–3.49 Å
O ×2 at 0.7249 0.5633 0.8281; neighbours 1 Mo at 1.79 Å, 1 U at 2.41 Å, 3 K at 2.81–3.53 Å
O ×2 at 0.6522 0.1949 0.9351; neighbours 1 Mo at 1.75 Å, 3 K at 2.67–2.79 Å
O ×2 at 0.6409 0.4133 0.1214; neighbours 1 Mo at 1.79 Å, 1 U at 2.47 Å, 2 K at 2.85–3.26 Å
O ×2 at 0.2412 0.2715 0.6959; neighbours 1 Mo at 1.76 Å, 3 K at 2.75–2.83 Å
O ×2 at 0.7816 0.0896 0.3171; neighbours 1 Mo at 1.81 Å, 1 U at 2.38 Å, 1 K at 2.73 Å
O ×2 at 0.4429 0.0724 0.2167; neighbours 1 U at 1.82 Å, 3 K at 2.67–3.38 Å
O ×1 at 0.5000 0.0000 0.5000; neighbours 2 U at 2.15 Å, 2 K at 3.29 Å
Volume 589.7 Å³ per formula unit, formation energy -7889 kJ/mol

K8ZrMo6O24
Space group P2_1/c (No. 14), 78 atoms in the conventional cell
Cell: a = 10.163 Å, b = 11.743 Å, c = 12.979 Å, β = 118.85 °
K ×4 at 0.1858 0.2958 0.2901; neighbours 8 O at 2.57–3.34 Å
K ×4 at 0.8334 0.4412 0.2127; neighbours 7 O at 2.61–3.04 Å
K ×4 at 0.6439 0.9246 0.8883; neighbours 9 O at 2.65–3.45 Å
K ×4 at 0.3973 0.7821 0.5778; neighbours 8 O at 2.59–3.42 Å
Zr ×2 at 0.0000 0.0000 0.5000; neighbours 6 O at 2.06–2.11 Å
Mo ×4 at 0.2352 0.6021 0.2994; neighbours 4 O at 1.73–1.85 Å
Mo ×4 at 0.0199 0.8240 0.9951; neighbours 4 O at 1.74–1.83 Å
Mo ×4 at 0.6114 0.6083 0.9015; neighbours 4 O at 1.75–1.84 Å
O ×4 at 0.9322 0.6520 0.5799; neighbours 1 Mo at 1.74 Å, 3 K at 2.57–2.92 Å
O ×4 at 0.6158 0.6833 0.7869; neighbours 1 Mo at 1.75 Å, 3 K at 2.66–3.08 Å
O ×4 at 0.2168 0.4770 0.0204; neighbours 1 Mo at 1.84 Å, 1 Zr at 2.11 Å, 2 K at 2.97–3.26 Å
O ×4 at 0.6695 0.4940 0.5872; neighbours 1 Mo at 1.73 Å, 3 K at 2.65–3.45 Å
O ×4 at 0.9221 0.4764 0.8204; neighbours 1 Mo at 1.85 Å, 1 Zr at 2.09 Å, 2 K at 2.88–2.98 Å
O ×4 at 0.0932 0.1120 0.1417; neighbours 1 Mo at 1.75 Å, 3 K at 2.61–2.91 Å
O ×4 at 0.0222 0.8300 0.4729; neighbours 1 Mo at 1.83 Å, 1 Zr at 2.06 Å, 2 K at 3.05–3.42 Å
O ×4 at 0.8232 0.2788 0.6510; neighbours 1 Mo at 1.76 Å, 3 K at 2.69–3.34 Å
O ×4 at 0.5429 0.0162 0.6529; neighbours 1 Mo at 1.75 Å, 3 K at 2.71–3.05 Å
O ×4 at 0.6415 0.1462 0.2498; neighbours 1 Mo at 1.74 Å, 2 K at 2.59–2.70 Å
O ×4 at 0.3986 0.2065 0.5010; neighbours 1 Mo at 1.75 Å, 3 K at 2.72–3.07 Å
O ×4 at 0.2005 0.6200 0.5738; neighbours 1 Mo at 1.74 Å, 3 K at 2.69–3.04 Å
Volume 678.4 Å³ per formula unit, formation energy -8705 kJ/mol

KMoRu2
Space group F-43m (No. 216), 16 atoms in the conventional cell
Cell: a = 6.388 Å
K ×4 at 0.0000 0.5000 0.0000; neighbours 4 Mo at 2.77 Å, 10 Ru at 2.77–3.19 Å, 12 K at 4.52 Å
Mo ×4 at 0.2500 0.2500 0.7500; neighbours 10 Ru at 2.77–3.19 Å, 4 K at 2.77 Å
Ru ×4 at 0.5000 0.5000 0.0000; neighbours 4 Ru at 2.77 Å, 4 Mo at 2.77 Å, 6 K at 3.19 Å
Ru ×4 at 0.7500 0.7500 0.2500; neighbours 4 K at 2.77 Å, 4 Ru at 2.77 Å, 6 Mo at 3.19 Å
Volume 65.2 Å³ per formula unit, formation energy 593 kJ/mol

K7Mo36S44
Space group Pc (No. 7), 174 atoms in the conventional cell
Cell: a = 13.074 Å, b = 18.424 Å, c = 15.994 Å, β = 114.30 °
K: neighbours 7 to 10 S at 2.97–4.00 Å
Mo: neighbours 4 to 5 S at 2.38–2.64 Å, 4 to 6 Mo at 2.61–2.79 Å
S: neighbours 3 to 4 Mo at 2.38–2.64 Å, 0 to 2 K at 2.97–4.00 Å
Volume 1755.5 Å³ per formula unit, formation energy -6972 kJ/mol